# Relaxed crystal structure (calculated, ±0.03 eV per atom)

Li2Co3CrO8
Space group R-3m (No. 166), 42 atoms in the conventional cell
Cell: a = 5.654 Å, c = 13.752 Å
Li ×6 at 0.6667 0.3333 0.4571; neighbours 4 O at 1.89–1.92 Å
Cr ×3 at 0.6667 0.3333 0.8333; neighbours 6 O at 1.91 Å
Co ×9 at 0.8333 0.1667 0.6667; neighbours 6 O at 1.89 Å
O ×18 at 0.9679 0.4839 0.7451; neighbours 1 Li at 1.89 Å, 2 Co at 1.90 Å, 1 Cr at 1.91 Å
O ×6 at 0.6667 0.3333 0.0698; neighbours 3 Co at 1.89 Å, 1 Li at 1.92 Å
Volume 126.9 Å³ per formula unit, formation energy -23.38 eV per formula unit
Same arrangement of atoms: Li2Mn3FeO8, Li2Co3SbO8, Mg2Ga3MoS8, Mg2Co3MnS8